Crystal structures (computed, machine-learned potential, ±0.03 eV/atom)

KPb2C2O6F
Space group P6_3/mmc (No. 194), 24 atoms in the conventional cell
Cell: a = 5.251 Å, c = 13.805 Å
K ×2 at 0.3333 0.6667 0.7500; neighbours 6 O at 2.66 Å, 3 F at 3.03 Å
Pb ×4 at 0.6667 0.3333 0.5819; neighbours 1 F at 2.32 Å, 6 O at 2.65 Å
C ×4 at 0.0000 0.0000 0.6055; neighbours 3 O at 1.29 Å
O ×12 at 0.1414 0.8586 0.6050; neighbours 1 C at 1.29 Å, 2 Pb at 2.65 Å, 1 K at 2.66 Å
F ×2 at 0.6667 0.3333 0.7500; neighbours 2 Pb at 2.32 Å, 3 K at 3.03 Å
Volume 164.8 Å³ per formula unit, formation energy -1.738 eV/atom

RbK2CO3F
Space group C2 (No. 5), 32 atoms in the conventional cell
Cell: a = 11.534 Å, b = 7.534 Å, c = 7.063 Å, β = 120.24 °
K ×2 at 0.0000 0.6757 0.0000; neighbours 2 F at 2.59 Å, 5 O at 2.78–3.05 Å
K ×4 at 0.2889 0.4622 0.0742; neighbours 2 F at 2.56 Å, 5 O at 2.77–3.04 Å
K ×2 at 0.0000 0.3222 0.5000; neighbours 2 F at 2.56 Å, 5 O at 2.81–3.02 Å
Rb ×4 at 0.2782 0.5356 0.5638; neighbours 2 F at 2.71 Å, 6 O at 2.86–3.66 Å
C ×2 at 0.0000 0.2520 0.0000; neighbours 3 O at 1.29 Å
C ×2 at 0.0000 0.7502 0.5000; neighbours 3 O at 1.29 Å
O ×4 at 0.0860 0.3383 0.1725; neighbours 1 C at 1.29 Å, 3 K at 2.78–2.94 Å, 2 Rb at 2.86–2.93 Å
O ×2 at 0.0000 0.0805 0.0000; neighbours 1 C at 1.29 Å, 2 Rb at 2.87 Å, 3 K at 2.88–3.05 Å
O ×4 at 0.0748 0.6641 0.6796; neighbours 1 C at 1.29 Å, 4 K at 2.79–3.04 Å, 2 Rb at 3.01–3.66 Å
O ×2 at 0.0000 0.9218 0.5000; neighbours 1 C at 1.29 Å, 3 K at 2.77–3.02 Å, 2 Rb at 2.94 Å
F ×4 at 0.7533 0.2486 0.2357; neighbours 4 K at 2.56–2.59 Å, 2 Rb at 2.71 Å
Volume 132.6 Å³ per formula unit, formation energy -2.214 eV/atom

K2CS2O6F2
Space group P2_1/c (No. 14), 52 atoms in the conventional cell
Cell: a = 9.831 Å, b = 6.010 Å, c = 14.354 Å, β = 110.58 °
K ×4 at 0.4586 0.2767 0.6670; neighbours 9 O at 2.64–3.39 Å, 1 F at 3.06 Å
K ×4 at 0.2239 0.2705 0.3441; neighbours 6 O at 2.62–2.83 Å, 1 F at 3.13 Å
C ×4 at 0.8095 0.3000 0.4521; neighbours 2 F at 1.33–1.35 Å, 2 S at 1.84 Å
S ×4 at 0.6439 0.2127 0.4742; neighbours 3 O at 1.44 Å, 1 C at 1.84 Å
S ×4 at 0.1980 0.7440 0.6766; neighbours 3 O at 1.44–1.45 Å, 1 C at 1.84 Å
O ×4 at 0.2691 0.9580 0.7046; neighbours 1 S at 1.45 Å, 3 K at 2.74–2.88 Å
O ×4 at 0.6483 0.1590 0.0603; neighbours 1 S at 1.44 Å, 2 K at 2.78–2.82 Å
O ×4 at 0.2862 0.9413 0.2300; neighbours 1 S at 1.45 Å, 3 K at 2.75–2.77 Å
O ×4 at 0.6615 0.9758 0.4914; neighbours 1 S at 1.44 Å, 2 K at 2.64–2.68 Å
O ×4 at 0.4731 0.7725 0.1170; neighbours 1 S at 1.45 Å, 4 K at 2.82–3.39 Å
O ×4 at 0.9504 0.2374 0.8283; neighbours 1 S at 1.44 Å, 1 K at 2.62 Å
F ×4 at 0.8273 0.9790 0.9711; neighbours 1 C at 1.35 Å, 2 K at 3.06–3.13 Å
F ×4 at 0.0765 0.8060 0.4840; neighbours 1 C at 1.33 Å
Volume 198.5 Å³ per formula unit, formation energy -1.747 eV/atom

KSrCO3F
Space group P-6m2 (No. 187), 7 atoms in the conventional cell
Cell: a = 5.218 Å, c = 4.682 Å
K ×1 at 0.0000 0.0000 0.5000; neighbours 6 O at 2.91 Å, 3 F at 3.01 Å
Sr ×1 at 0.3333 0.6667 0.0000; neighbours 2 F at 2.34 Å, 6 O at 2.62 Å
C ×1 at 0.6667 0.3333 0.0000; neighbours 3 O at 1.29 Å
O ×3 at 0.3818 0.1909 0.0000; neighbours 1 C at 1.29 Å, 2 Sr at 2.62 Å, 2 K at 2.91 Å
F ×1 at 0.3333 0.6667 0.5000; neighbours 2 Sr at 2.34 Å, 3 K at 3.01 Å
Volume 110.4 Å³ per formula unit, formation energy -2.673 eV/atom

LaCN2F
Space group Cmcm (No. 63), 20 atoms in the conventional cell
Cell: a = 3.868 Å, b = 8.650 Å, c = 7.802 Å
La ×4 at 0.0000 0.2763 0.2500; neighbours 3 F at 2.58–2.62 Å, 6 N at 2.59–2.67 Å
C ×4 at 0.0000 0.0000 0.5000; neighbours 2 N at 1.22 Å
N ×8 at 0.5000 0.3670 0.0530; neighbours 1 C at 1.22 Å, 3 La at 2.59–2.67 Å
F ×4 at 0.0000 0.4205 0.7500; neighbours 3 La at 2.58–2.62 Å
Volume 65.3 Å³ per formula unit, formation energy -1.795 eV/atom

LiMnCO3F2
Space group P2_1/c (No. 14), 32 atoms in the conventional cell
Cell: a = 6.256 Å, b = 7.230 Å, c = 9.227 Å, β = 124.35 °
Li ×4 at 0.4652 0.7450 0.1973; neighbours 2 F at 1.87–1.90 Å, 2 O at 1.92–1.95 Å
Mn ×4 at 0.1095 0.0700 0.8807; neighbours 3 F at 1.82–2.24 Å, 3 O at 1.91–2.31 Å
C ×4 at 0.2147 0.4143 0.9527; neighbours 3 O at 1.22–1.32 Å
O ×4 at 0.7103 0.7651 0.4509; neighbours 1 C at 1.31 Å, 1 Mn at 1.92 Å, 1 Li at 1.95 Å
O ×4 at 0.2800 0.5728 0.0067; neighbours 1 C at 1.22 Å, 1 Li at 1.92 Å
O ×4 at 0.9421 0.8724 0.7159; neighbours 1 C at 1.32 Å, 2 Mn at 1.91–2.31 Å
F ×4 at 0.8172 0.4050 0.3905; neighbours 1 Li at 1.87 Å, 2 Mn at 1.89–2.24 Å
F ×4 at 0.6365 0.9358 0.1582; neighbours 1 Mn at 1.82 Å, 1 Li at 1.90 Å
Volume 86.1 Å³ per formula unit, formation energy -2.186 eV/atom